# Crystal structures (calculated, from a machine-learned potential, ±0.7 kcal/mol per atom)

LiBa2Cu4EuO8
Space group Cm (No. 8), 32 atoms in the conventional cell
Cell: a = 3.986 Å, b = 27.197 Å, c = 3.895 Å, β = 91.52 °
Ba ×4 at 0.4864 0.1410 0.5122
Li ×2 at 0.6579 0.5000 0.8443
Eu ×2 at 0.5728 0.0000 0.4330
Cu ×4 at 0.4908 0.4281 0.0066
Cu ×4 at 0.4883 0.2857 0.0097
O ×4 at 0.4888 0.3540 0.0094
O ×4 at 0.4975 0.0522 0.9780
O ×4 at 0.4883 0.2168 0.0095
O ×4 at 0.5196 0.4477 0.5027
Volume 211.1 Å³ per formula unit, formation energy -640 kcal/mol

LiBa2Cu4EuO8
Space group P2/m (No. 10), 16 atoms in the conventional cell
Cell: a = 3.919 Å, b = 3.794 Å, c = 14.152 Å, β = 97.37 °
Ba ×2 at 0.3787 0.5000 0.2422
Li ×1 at 0.5000 0.5000 0.0000
Eu ×1 at 0.5000 0.5000 0.5000
Cu ×2 at 0.0556 0.0000 0.6196
Cu ×2 at 0.1870 0.0000 0.9203
O ×2 at 0.1312 0.0000 0.7890
O ×2 at 0.4511 0.0000 0.3947
O ×2 at 0.2954 0.0000 0.0585
O ×2 at 0.0479 0.5000 0.6033
Volume 208.7 Å³ per formula unit, formation energy -682 kcal/mol

Ba2MgCu4EuO8
Space group Pm (No. 6), 16 atoms in the conventional cell
Cell: a = 3.759 Å, b = 3.973 Å, c = 14.790 Å, β = 95.20 °
Ba ×1 at 0.6564 0.5000 0.6800
Ba ×1 at 0.5335 0.0000 0.2904
Eu ×1 at 0.4443 0.0000 0.0390
Mg ×1 at 0.2409 0.0000 0.8252
Cu ×1 at 0.9834 0.5000 0.1493
Cu ×1 at 0.8610 0.5000 0.9160
Cu ×1 at 0.0803 0.5000 0.4233
Cu ×1 at 0.1148 0.0000 0.5585
O ×1 at 0.0365 0.5000 0.2961
O ×1 at 0.1471 0.0000 0.6906
O ×1 at 0.9094 0.0000 0.9308
O ×1 at 0.9780 0.0000 0.1334
O ×1 at 0.1192 0.5000 0.5514
O ×1 at 0.0827 0.0000 0.4313
O ×1 at 0.4702 0.5000 0.1126
O ×1 at 0.3422 0.5000 0.8380
Volume 220.0 Å³ per formula unit, formation energy -711 kcal/mol